## THoZn2 in Fm-3m (No. 225): T = Ce, Pm, Dy, Tm and Yb (computed, from a machine-learned potential, ±1.2 kcal/mol per atom)

- CeHoZn2: a 7.213 Å, volume per formula unit 93.8 Å³, T–Zn distance 3.12 Å, energy of formation -30 kcal/mol
- PmHoZn2: a 7.142 Å, volume per formula unit 91.1 Å³, T–Zn distance 3.09 Å, energy of formation -33 kcal/mol
- DyHoZn2: a 7.055 Å, volume per formula unit 87.8 Å³, T–Zn distance 3.05 Å, energy of formation -35 kcal/mol
- TmHoZn2: a 7.015 Å, volume per formula unit 86.3 Å³, T–Zn distance 3.04 Å, energy of formation -35 kcal/mol
- YbHoZn2: a 7.102 Å, volume per formula unit 89.5 Å³, T–Zn distance 3.08 Å, energy of formation -28 kcal/mol

## JIn in Pm-3m (No. 221): J = La, Pr, Sm, Eu and Yb (±0.05 eV/atom)

compound  a (Å)  volume per formula unit (Å³)  energy of formation (eV/atom)
LaIn      3.918  60.2                          -0.618
PrIn      3.837  56.5                          -0.626
SmIn      3.787  54.3                          -0.620
EuIn      3.946  61.5                          -0.548
YbIn      3.793  54.6                          -0.534

## ZIrSi3 in I4mm (No. 107): Z = La, Ce, Nd, Sm, Eu, Gd, Tb, Dy and Ho (±0.05 eV per atom)

compound,a (Å),c (Å),Z–Si distance (Å),energy of formation (eV per formula unit)
LaIrSi3,4.263,9.811,3.13,-4.23
CeIrSi3,4.234,9.762,3.11,-4.33
NdIrSi3,4.206,9.774,3.09,-4.21
SmIrSi3,4.185,9.757,3.07,-4.12
EuIrSi3,4.205,9.862,3.09,-3.35
GdIrSi3,4.172,9.750,3.06,-3.98
TbIrSi3,4.156,9.743,3.05,-3.97
DyIrSi3,4.150,9.737,3.05,-3.92
HoIrSi3,4.140,9.741,3.04,-3.87

## CaLAl3O7 in Cmm2 (No. 35): L = La, Pr, Nd and Sm (±3 kJ/mol per atom)

compound   a (Å)   b (Å)   c (Å)  volume per formula unit (Å³)  formation energy from the elements (kJ/mol)
CaLaAl3O7  10.857  11.133  5.136  155.2                         -4130
CaPrAl3O7  10.850  11.049  5.097  152.8                         -4113
CaNdAl3O7  10.845  11.018  5.086  151.9                         -4114
CaSmAl3O7  10.842  10.965  5.064  150.5                         -4110